## Crystal structures (calculated, machine-learned potential, ±0.05 eV/atom)

Nd2ZnGa
Space group Fm-3m (No. 225), 16 atoms in the conventional cell
Cell: a = 7.266 Å
Nd ×8; neighbours 4 Zn at 3.15 Å, 4 Ga at 3.15 Å, 6 Nd at 3.63 Å
Zn ×4; neighbours 8 Nd at 3.15 Å
Ga ×4; neighbours 8 Nd at 3.15 Å
Volume 95.9 Å³ per formula unit, formation energy -0.522 eV/atom

NiGa5
Space group I4/mcm (No. 140), 24 atoms in the conventional cell
Cell: a = 6.250 Å, c = 9.695 Å
Ga ×4; neighbours 2 Ni at 2.42 Å, 8 Ga at 2.75 Å
Ga ×16; neighbours 2 Ni at 2.60 Å, 7 Ga at 2.66–2.81 Å
Ni ×4; neighbours 10 Ga at 2.42–2.60 Å
Volume 94.7 Å³ per formula unit, formation energy -0.203 eV/atom

Ni13Ga9
Space group C2/m (No. 12), 44 atoms in the conventional cell
Cell: a = 9.896 Å, b = 7.827 Å, c = 8.425 Å, β = 125.46 °
Ga ×8; neighbours 9 Ni at 2.43–2.81 Å, 1 Ga at 2.94 Å
Ga ×4; neighbours 8 Ni at 2.44–2.95 Å, 2 Ga at 2.73–2.99 Å
Ga ×4; neighbours 10 Ni at 2.37–2.65 Å
Ga ×2; neighbours 8 Ni at 2.43–2.45 Å, 6 Ga at 2.94–2.99 Å
Ni ×8; neighbours 6 Ga at 2.37–2.51 Å, 6 Ni at 2.57–3.07 Å
Ni ×4; neighbours 6 Ga at 2.38–2.65 Å, 7 Ni at 2.53–3.07 Å
Ni ×4; neighbours 7 Ga at 2.45–2.95 Å, 6 Ni at 2.50–2.65 Å
Ni ×4; neighbours 6 Ga at 2.43–2.52 Å, 6 Ni at 2.48–2.70 Å
Ni ×2; neighbours 6 Ga at 2.49–2.61 Å, 6 Ni at 2.50–2.59 Å
Ni ×4; neighbours 6 Ni at 2.48–2.58 Å, 6 Ga at 2.50–2.58 Å
Volume 265.8 Å³ per formula unit, formation energy -0.444 eV/atom

Ni3Ga
Space group I4/mmm (No. 139), 8 atoms in the conventional cell
Cell: a = 3.646 Å, c = 6.755 Å
Ga ×2; neighbours 12 Ni at 2.49–2.58 Å
Ni ×4; neighbours 8 Ni at 2.49–2.58 Å, 4 Ga at 2.49 Å
Ni ×2; neighbours 8 Ni at 2.49 Å, 4 Ga at 2.58 Å
Volume 44.9 Å³ per formula unit, formation energy -0.317 eV/atom

Ni3Ga7
Space group Im-3m (No. 229), 40 atoms in the conventional cell
Cell: a = 8.374 Å
Ga ×12; neighbours 4 Ni at 2.44 Å, 4 Ga at 2.96 Å
Ga ×16; neighbours 3 Ni at 2.48 Å, 4 Ga at 2.58–2.70 Å
Ni ×12; neighbours 8 Ga at 2.44–2.48 Å, 1 Ni at 2.51 Å
Volume 146.8 Å³ per formula unit, formation energy -0.359 eV/atom

NiGa2O4
Space group Fd-3m (No. 227), 56 atoms in the conventional cell
Cell: a = 8.306 Å
Ga ×16; neighbours 6 O at 1.98 Å
Ni ×8; neighbours 4 O at 1.97 Å
O ×32; neighbours 1 Ni at 1.97 Å, 3 Ga at 1.98 Å
Volume 71.6 Å³ per formula unit, formation energy -1.937 eV/atom

---

## Crystal structures (±0.05 eV per atom)

Sr2Ni2YGaO7
Space group Ima2 (No. 46), 52 atoms in the conventional cell
Cell: a = 21.955 Å, b = 5.564 Å, c = 5.457 Å
Sr ×8 at 0.3515 0.4837 0.4962; neighbours 9 O at 2.47–3.22 Å
Y ×4 at 0.0000 0.5000 0.4987; neighbours 8 O at 2.37–2.47 Å
Ga ×4 at 0.2500 0.9263 0.4606; neighbours 4 O at 1.82–1.88 Å
Ni ×8 at 0.0818 0.9995 0.4997; neighbours 5 O at 1.97–2.08 Å
O ×8 at 0.4372 0.2461 0.2466; neighbours 2 Ni at 1.99 Å, 2 Y at 2.37–2.41 Å, 2 Sr at 2.65–2.67 Å
O ×4 at 0.2500 0.8713 0.1209; neighbours 2 Ga at 1.87 Å, 2 Sr at 2.47 Å
O ×8 at 0.1751 0.4478 0.0280; neighbours 1 Ga at 1.82 Å, 1 Ni at 2.08 Å, 4 Sr at 2.48–3.22 Å
O ×8 at 0.0678 0.7520 0.7530; neighbours 2 Ni at 1.97 Å, 2 Y at 2.43–2.47 Å, 2 Sr at 2.66–2.71 Å
Volume 166.6 Å³ per formula unit, formation energy -32.96 eV per formula unit

Pr3NiGa10
Space group Pmmm (No. 47), 14 atoms in the conventional cell
Cell: a = 4.210 Å, b = 4.244 Å, c = 15.195 Å
Pr ×1 at 0.5000 0.0000 0.5000; neighbours 12 Ga at 3.19–3.23 Å, 8 Pr at 4.21–4.37 Å
Pr ×2 at 0.5000 0.5000 0.2486; neighbours 14 Ga at 3.14–3.34 Å, 1 Ni at 3.78 Å, 6 Pr at 4.21–4.37 Å
Ga ×2 at 0.0000 0.0000 0.1844; neighbours 5 Ga at 2.40–2.60 Å, 4 Pr at 3.14 Å
Ga ×2 at 0.0000 0.0000 0.3424; neighbours 3 Ga at 2.40–2.42 Å, 6 Pr at 3.19–3.31 Å
Ga ×2 at 0.0000 0.5000 0.4194; neighbours 3 Ga at 2.42–2.45 Å, 6 Pr at 3.23–3.34 Å
Ga ×2 at 0.0000 0.5000 0.0851; neighbours 2 Ni at 2.47 Å, 7 Ga at 2.59–2.99 Å, 2 Pr at 3.26 Å
Ga ×2 at 0.5000 0.0000 0.0846; neighbours 2 Ni at 2.48 Å, 7 Ga at 2.57–2.99 Å, 2 Pr at 3.27 Å
Ni ×1 at 0.5000 0.5000 0.0000; neighbours 8 Ga at 2.47 Å, 2 Pr at 3.78 Å
Volume 271.5 Å³ per formula unit, formation energy -9.41 eV per formula unit

Pr3Ni4Ga2
Space group C2/m (No. 12), 18 atoms in the conventional cell
Cell: a = 9.995 Å, b = 4.186 Å, c = 8.162 Å, β = 98.12 °
Pr ×4 at 0.8746 0.5000 0.1192; neighbours 6 Ni at 2.79–3.03 Å, 4 Ga at 3.13–3.30 Å, 7 Pr at 3.38–4.19 Å
Pr ×2 at 0.0000 0.0000 0.5000; neighbours 8 Ni at 2.81–3.18 Å, 6 Ga at 3.38–3.45 Å, 6 Pr at 3.81–4.19 Å
Ga ×4 at 0.6771 0.0000 0.2857; neighbours 5 Ni at 2.44–2.53 Å, 7 Pr at 3.13–3.45 Å
Ni ×4 at 0.5830 0.5000 0.1376; neighbours 2 Ga at 2.53 Å, 2 Ni at 2.60–2.67 Å, 6 Pr at 2.94–3.18 Å
Ni ×4 at 0.7622 0.5000 0.4134; neighbours 3 Ga at 2.44 Å, 3 Ni at 2.56–2.67 Å, 4 Pr at 2.79–3.17 Å
Volume 169.0 Å³ per formula unit, formation energy -4.87 eV per formula unit